# KAc3 polymorphs (computed, from a machine-learned potential, ±0.6 kcal/mol)

1) Pm-3m, 185.3 Å³ per formula unit, energy above the lowest 0.0 kcal/mol; a = 5.701 Å
   K (0.500, 0.500, 0.500): 12 Ac at 4.03 Å
   Ac (0.000, 0.500, 0.000): 4 K at 4.03 Å, 8 Ac at 4.03 Å
2) Fm-3m, 184.9 Å³ per formula unit, energy above the lowest 1.7 kcal/mol; a = 9.043 Å
   K (0.500, 0.000, 0.000): 14 Ac at 3.92–4.52 Å
   Ac (0.750, 0.250, 0.250): 10 Ac at 3.92–4.52 Å, 4 K at 3.92 Å
   Ac (0.000, 0.000, 0.000): 8 Ac at 3.92 Å, 6 K at 4.52 Å

---

# La3Ac polymorphs

a) I4/mmm, 154.5 Å³ per formula unit, relative energy 0.0 kcal/mol
   Ac: 12 La at 3.79 Å, 4 Ac at 5.37 Å
   La: 4 Ac at 3.79 Å, 8 La at 3.79 Å
   La: 8 La at 3.79 Å, 4 Ac at 3.79 Å

b) P6_3/mmc, 156.8 Å³ per formula unit, relative energy 1.2 kcal/mol
   Ac: 12 La at 3.81–3.83 Å
   La: 8 La at 3.78–3.86 Å, 4 Ac at 3.81–3.83 Å

---

# Ac3Lu polymorphs (±3 kJ/mol)

A) I4/mmm, 158.7 Å³ per formula unit, energy above the lowest 2.9 kJ/mol
   Ac: 8 Ac at 3.83 Å, 4 Lu at 3.83 Å
   Ac: 4 Lu at 3.83 Å, 8 Ac at 3.83 Å
   Lu: 12 Ac at 3.83 Å
B) P6_3/mmc, 161.0 Å³ per formula unit, energy above the lowest 0.0 kJ/mol
   Ac: 4 Lu at 3.78–3.88 Å, 8 Ac at 3.79–3.98 Å
   Lu: 12 Ac at 3.78–3.88 Å